## Reactions of solids, 0 K (calculated, from a machine-learned potential)

Cs2S + ZnF2 -> 2 CsF + ZnS
Formation energies (eV): Cs2S -3.743; ZnF2 -8.007; CsF -5.755; ZnS -2.093.
ΔE = 2×(-5.755) + 1×(-2.093) − 1×(-3.743) − 1×(-8.007) ≈ -1.85 ± 0.14 eV

4 Na3N + 3 HfBr4 -> 12 NaBr + Hf3N4
Formation energies (eV): Na3N 0.8182; HfBr4 -7.3448; NaBr -3.6803; Hf3N4 -12.3438.
ΔE = 12×(-3.6803) + 1×(-12.3438) − 4×(0.8182) − 3×(-7.3448) ≈ -37.75 ± 1.1 eV

Ca3N2 + 3 SrSe -> 3 CaSe + Sr3N2
Formation energies (eV): Ca3N2 -4.22; SrSe -4.76; CaSe -4.63; Sr3N2 -2.96.
ΔE = 3×(-4.63) + 1×(-2.96) − 1×(-4.22) − 3×(-4.76) = 1.65 ± 0.4 eV

6 AgF + Ga2Se3 -> 3 Ag2Se + 2 GaF3
Formation energies (eV): AgF -2.1154; Ga2Se3 -3.7116; Ag2Se -0.4293; GaF3 -11.7646.
ΔE = 3×(-0.4293) + 2×(-11.7646) − 6×(-2.1154) − 1×(-3.7116) ≈ -8.41 ± 0.5 eV

* * *

3 ZnF2 + 2 YN ⟶ Zn3N2 + 2 YF3
Formation energies (kcal/mol): ZnF2 -185; YN -89; Zn3N2 -6; YF3 -415.
ΔE = 1×(-6) + 2×(-415) − 3×(-185) − 2×(-89) = -103 ± 10 kcal/mol

2 CaS + HfO2 ⟶ 2 CaO + HfS2
Formation energies (kcal/mol): CaS -114; HfO2 -268; CaO -152; HfS2 -123.
ΔE = 2×(-152) + 1×(-123) − 2×(-114) − 1×(-268) = 69 ± 4 kcal/mol

6 NaF + Al2Te3 ⟶ 3 Na2Te + 2 AlF3
Formation energies (kcal/mol): NaF -137.7; Al2Te3 -65.2; Na2Te -76.8; AlF3 -362.1.
ΔE = 3×(-76.8) + 2×(-362.1) − 6×(-137.7) − 1×(-65.2) ≈ -63 ± 12 kcal/mol

LaF3 + LuBr3 ⟶ LaBr3 + LuF3
Formation energies (kcal/mol): LaF3 -412; LuBr3 -184; LaBr3 -212; LuF3 -402.
ΔE = 1×(-212) + 1×(-402) − 1×(-412) − 1×(-184) = -18 ± 1.3 kcal/mol